Relaxed crystal structures (computed, machine-learned potential, ±5 kJ/mol per atom)

MgSm2Ni2
Space group P4/mbm (No. 127), 10 atoms in the conventional cell
Cell: a = 7.462 Å, c = 3.742 Å
Sm ×4; neighbours 6 Ni at 2.87–2.91 Å, 4 Mg at 3.34 Å, 7 Sm at 3.64–3.91 Å
Mg ×2; neighbours 4 Ni at 2.97 Å, 8 Sm at 3.34 Å
Ni ×4; neighbours 1 Ni at 2.56 Å, 6 Sm at 2.87–2.91 Å, 2 Mg at 2.97 Å
Volume 104.2 Å³ per formula unit, formation energy -154 kJ/mol

---

Li2V3S6
Space group P6_3/mcm (No. 193), 22 atoms in the conventional cell
Cell: a = 5.571 Å, c = 14.827 Å
Li ×4; neighbours 2 S at 2.27 Å
V ×6; neighbours 6 S at 2.35 Å
S ×8; neighbours 1 Li at 2.27 Å, 3 V at 2.37 Å
S ×4; neighbours 3 V at 2.35 Å
Volume 199.3 Å³ per formula unit, formation energy -1162 kJ/mol

---

Mg12La
Space group I4/mmm (No. 139), 26 atoms in the conventional cell
Cell: a = 10.274 Å, c = 5.925 Å
La ×2; neighbours 20 Mg at 3.62–3.92 Å
Mg ×8; neighbours 10 Mg at 2.96–3.15 Å, 2 La at 3.92 Å
Mg ×8; neighbours 9 Mg at 3.04–3.31 Å, 1 La at 3.62 Å
Mg ×8; neighbours 10 Mg at 2.99–3.31 Å, 2 La at 3.69 Å
Volume 312.7 Å³ per formula unit, formation energy -82 kJ/mol

---

Li4Mn3Fe3Nb2O16
Space group P1 (No. 1), 28 atoms in the conventional cell
Cell: a = 5.815 Å, b = 5.881 Å, c = 9.643 Å, α = 91.28 °, β = 90.85 °, γ = 118.85 °
Li ×1; neighbours 4 O at 1.94–1.98 Å
Li ×1; neighbours 4 O at 1.80–2.01 Å
Li ×1; neighbours 4 O at 1.79–1.98 Å
Li ×1; neighbours 4 O at 1.94–2.01 Å
Mn ×1; neighbours 6 O at 1.90–2.26 Å
Mn ×1; neighbours 6 O at 1.90–2.22 Å
Mn ×1; neighbours 6 O at 1.91–2.28 Å
Nb ×1; neighbours 6 O at 1.89–2.16 Å
Nb ×1; neighbours 6 O at 1.91–2.24 Å
Fe ×1; neighbours 6 O at 1.95–2.08 Å
Fe ×1; neighbours 6 O at 1.95–2.13 Å
Fe ×1; neighbours 6 O at 1.97–2.07 Å
O ×1; neighbours 1 Nb at 1.89 Å, 1 Li at 1.98 Å, 1 Fe at 2.07 Å, 1 Mn at 2.22 Å
O ×1; neighbours 1 Li at 2.00 Å, 2 Fe at 2.01 Å, 1 Nb at 2.05 Å
O ×1; neighbours 1 Mn at 1.90 Å, 2 Fe at 1.96 Å, 1 Li at 1.98 Å
O ×1; neighbours 1 Li at 1.79 Å, 1 Mn at 1.90 Å, 2 Fe at 1.95 Å
O ×1; neighbours 1 Li at 1.80 Å, 2 Mn at 1.90 Å, 1 Fe at 1.97 Å
O ×1; neighbours 1 Nb at 1.92 Å, 1 Li at 1.94 Å, 1 Fe at 2.05 Å, 1 Mn at 2.28 Å
O ×1; neighbours 1 Li at 1.94 Å, 1 Fe at 1.99 Å, 1 Nb at 2.02 Å, 1 Mn at 2.16 Å
O ×1; neighbours 1 Mn at 1.95 Å, 1 Li at 1.95 Å, 1 Fe at 2.00 Å, 1 Nb at 2.16 Å
O ×1; neighbours 1 Nb at 1.92 Å, 1 Li at 2.01 Å, 2 Fe at 2.08 Å
O ×1; neighbours 1 Li at 1.98 Å, 1 Nb at 2.00 Å, 2 Mn at 2.01 Å
O ×1; neighbours 1 Li at 1.97 Å, 1 Fe at 1.98 Å, 1 Nb at 2.00 Å, 1 Mn at 2.16 Å
O ×1; neighbours 1 Li at 1.94 Å, 1 Fe at 1.98 Å, 1 Nb at 2.02 Å, 1 Mn at 2.16 Å
O ×1; neighbours 2 Mn at 1.90 Å, 1 Li at 2.01 Å, 1 Fe at 2.02 Å
O ×1; neighbours 1 Nb at 1.91 Å, 1 Li at 1.94 Å, 1 Fe at 2.06 Å, 1 Mn at 2.26 Å
O ×1; neighbours 2 Mn at 1.93–1.95 Å, 1 Li at 1.98 Å, 1 Nb at 2.24 Å
O ×1; neighbours 1 Li at 1.96 Å, 1 Nb at 1.99 Å, 1 Mn at 2.00 Å, 1 Fe at 2.13 Å
Volume 288.6 Å³ per formula unit, formation energy -6063 kJ/mol

---

Li3BiS3
Space group P1 (No. 1), 56 atoms in the conventional cell
Cell: a = 10.527 Å, b = 10.659 Å, c = 12.151 Å, α = 70.72 °, β = 68.47 °, γ = 89.10 °
Li ×1; neighbours 4 S at 2.42–2.51 Å
Li ×1; neighbours 4 S at 2.39–2.93 Å
Li ×1; neighbours 4 S at 2.35–2.41 Å
Li ×1; neighbours 5 S at 2.48–2.94 Å
Li ×1; neighbours 5 S at 2.46–2.77 Å
Li ×1; neighbours 4 S at 2.34–2.49 Å
Li ×1; neighbours 4 S at 2.42–2.73 Å
Li ×1; neighbours 4 S at 2.40–2.53 Å
Li ×1; neighbours 6 S at 2.60–2.91 Å
Li ×1; neighbours 4 S at 2.36–2.55 Å
Li ×1; neighbours 4 S at 2.39–2.53 Å
Li ×1; neighbours 5 S at 2.43–2.90 Å
Li ×1; neighbours 5 S at 2.43–2.92 Å
Li ×1; neighbours 4 S at 2.39–2.53 Å
Li ×1; neighbours 4 S at 2.37–2.55 Å
Li ×1; neighbours 6 S at 2.60–2.92 Å
Li ×1; neighbours 4 S at 2.40–2.53 Å
Li ×1; neighbours 4 S at 2.42–2.74 Å
Li ×1; neighbours 4 S at 2.34–2.50 Å
Li ×1; neighbours 5 S at 2.46–2.75 Å
Li ×1; neighbours 5 S at 2.48–2.94 Å
Li ×1; neighbours 4 S at 2.35–2.40 Å
Li ×1; neighbours 4 S at 2.40–2.85 Å
Li ×1; neighbours 4 S at 2.42–2.51 Å
Bi ×1; neighbours 4 S at 2.49–3.22 Å
Bi ×1; neighbours 4 S at 2.49–3.13 Å
Bi ×1; neighbours 4 S at 2.48–3.28 Å
Bi ×1; neighbours 4 S at 2.51–3.12 Å
Bi ×1; neighbours 4 S at 2.51–3.11 Å
Bi ×1; neighbours 4 S at 2.48–3.28 Å
Bi ×1; neighbours 4 S at 2.49–3.13 Å
Bi ×1; neighbours 4 S at 2.50–3.22 Å
S ×1; neighbours 5 Li at 2.44–2.85 Å, 2 Bi at 2.63–3.28 Å
S ×1; neighbours 4 Li at 2.35–2.77 Å, 1 Bi at 2.51 Å
S ×1; neighbours 5 Li at 2.37–2.94 Å, 1 Bi at 2.51 Å
S ×1; neighbours 4 Li at 2.39–2.46 Å, 1 Bi at 2.49 Å
S ×1; neighbours 4 Li at 2.37–2.55 Å, 2 Bi at 2.60–3.13 Å
S ×1; neighbours 4 Li at 2.42–2.53 Å, 2 Bi at 2.63–3.22 Å
S ×1; neighbours 4 Li at 2.40–2.67 Å, 1 Bi at 2.49 Å
S ×1; neighbours 5 Li at 2.34–2.90 Å, 1 Bi at 2.50 Å
S ×1; neighbours 5 Li at 2.38–2.73 Å, 1 Bi at 2.51 Å
S ×1; neighbours 5 Li at 2.40–2.88 Å, 1 Bi at 2.48 Å
S ×1; neighbours 4 Li at 2.40–2.67 Å, 1 Bi at 2.52 Å
S ×1; neighbours 4 Li at 2.39–2.76 Å, 2 Bi at 2.58–3.11 Å
S ×1; neighbours 4 Li at 2.39–2.76 Å, 2 Bi at 2.58–3.12 Å
S ×1; neighbours 4 Li at 2.40–2.66 Å, 1 Bi at 2.52 Å
S ×1; neighbours 5 Li at 2.40–2.88 Å, 1 Bi at 2.48 Å
S ×1; neighbours 5 Li at 2.38–2.74 Å, 1 Bi at 2.51 Å
S ×1; neighbours 5 Li at 2.34–2.92 Å, 1 Bi at 2.50 Å
S ×1; neighbours 4 Li at 2.40–2.67 Å, 1 Bi at 2.49 Å
S ×1; neighbours 4 Li at 2.42–2.53 Å, 2 Bi at 2.63–3.22 Å
S ×1; neighbours 4 Li at 2.36–2.55 Å, 2 Bi at 2.60–3.13 Å
S ×1; neighbours 4 Li at 2.39–2.46 Å, 1 Bi at 2.50 Å
S ×1; neighbours 5 Li at 2.37–2.94 Å, 1 Bi at 2.51 Å
S ×1; neighbours 4 Li at 2.35–2.75 Å, 1 Bi at 2.51 Å
S ×1; neighbours 5 Li at 2.45–2.93 Å, 2 Bi at 2.62–3.28 Å
Volume 148.6 Å³ per formula unit, formation energy -694 kJ/mol

---

Al2H4Si2O9
Space group Cm (No. 8), 34 atoms in the conventional cell
Cell: a = 5.128 Å, b = 8.898 Å, c = 7.175 Å, β = 92.80 °
Al ×4; neighbours 6 O at 1.86–1.99 Å
Si ×4; neighbours 4 O at 1.60–1.62 Å
H ×2; neighbours 1 O at 0.96 Å
H ×2; neighbours 1 O at 0.96 Å
H ×4; neighbours 1 O at 0.96 Å
O ×4; neighbours 2 Si at 1.61 Å
O ×2; neighbours 2 Si at 1.60 Å
O ×4; neighbours 1 Si at 1.61 Å, 2 Al at 1.93–1.99 Å
O ×2; neighbours 1 H at 0.96 Å, 2 Al at 1.91 Å
O ×4; neighbours 1 H at 0.96 Å, 2 Al at 1.86 Å
O ×2; neighbours 1 H at 0.96 Å, 2 Al at 1.87 Å
Volume 163.5 Å³ per formula unit, formation energy -4200 kJ/mol

---

Na4H20P2O17
Space group C2/c (No. 15), 172 atoms in the conventional cell
Cell: a = 20.848 Å, b = 5.589 Å, c = 15.475 Å, β = 101.64 °
Na ×8; neighbours 6 O at 2.31–2.64 Å
Na ×8; neighbours 5 O at 2.20–2.72 Å
P ×8; neighbours 4 O at 1.50–1.58 Å
H ×8; neighbours 1 O at 0.96 Å
H ×8; neighbours 1 O at 0.98 Å
H ×8; neighbours 1 O at 0.99 Å
H ×8; neighbours 1 O at 1.01 Å
H ×8
H ×8
H ×8; neighbours 1 O at 0.98 Å
H ×8; neighbours 1 O at 0.97 Å
H ×8; neighbours 1 O at 1.02 Å
H ×8; neighbours 1 O at 0.96 Å
O ×4; neighbours 2 H at 0.97 Å
O ×8; neighbours 1 H at 0.98 Å, 1 P at 1.58 Å
O ×8; neighbours 2 H at 0.96–1.02 Å, 3 Na at 2.23–2.72 Å
O ×8; neighbours 1 P at 1.50 Å, 1 Na at 2.41 Å
O ×8; neighbours 1 H at 0.96 Å, 3 Na at 2.20–2.41 Å
O ×8; neighbours 1 H at 0.99 Å, 1 P at 1.58 Å, 1 Na at 2.45 Å
O ×8; neighbours 1 H at 1.01 Å, 1 O at 1.45 Å
O ×8; neighbours 1 P at 1.51 Å, 1 Na at 2.31 Å
O ×8; neighbours 1 H at 0.98 Å, 1 O at 1.45 Å, 2 Na at 2.43–2.52 Å
Volume 441.5 Å³ per formula unit, formation energy -5338 kJ/mol

---

LiW2P3O12
Space group Pbcm (No. 57), 72 atoms in the conventional cell
Cell: a = 8.882 Å, b = 9.052 Å, c = 12.265 Å
Li ×4; neighbours 3 O at 2.02–2.15 Å
P ×4; neighbours 4 O at 1.52–1.54 Å
P ×8; neighbours 4 O at 1.50–1.59 Å
W ×8; neighbours 6 O at 1.88–2.07 Å
O ×8; neighbours 1 P at 1.52 Å, 1 W at 2.02 Å
O ×8; neighbours 1 P at 1.54 Å, 1 Li at 2.02 Å, 1 W at 2.07 Å
O ×4; neighbours 2 W at 1.88 Å, 1 Li at 2.15 Å
O ×8; neighbours 1 P at 1.51 Å, 1 W at 2.02 Å
O ×4; neighbours 2 P at 1.59 Å
O ×8; neighbours 1 P at 1.50 Å, 1 W at 2.02 Å
O ×8; neighbours 1 P at 1.50 Å, 1 W at 2.03 Å
Volume 246.5 Å³ per formula unit, formation energy -3911 kJ/mol